Relaxed crystal structures (computed, ±1.2 kcal/mol per atom)

### NaV2O5
Space group Pnma (No. 62), 32 atoms in the conventional cell
Cell: a = 9.690 Å, b = 3.604 Å, c = 11.951 Å
Na ×4 at 0.1592 0.7500 0.2298; neighbours 6 O at 2.25–2.42 Å
V ×4 at 0.0670 0.7500 0.5895; neighbours 5 O at 1.62–1.98 Å
V ×4 at 0.1231 0.2500 0.0001; neighbours 5 O at 1.61–1.97 Å
O ×4 at 0.0160 0.2500 0.2932; neighbours 1 V at 1.62 Å, 2 Na at 2.40 Å
O ×4 at 0.0576 0.2500 0.5415; neighbours 3 V at 1.89–1.98 Å
O ×4 at 0.0709 0.7500 0.0449; neighbours 3 V at 1.95 Å, 1 Na at 2.37 Å
O ×4 at 0.2191 0.2500 0.8902; neighbours 1 V at 1.61 Å, 1 Na at 2.25 Å
O ×4 at 0.2405 0.7500 0.6219; neighbours 2 V at 1.73–1.97 Å, 2 Na at 2.42 Å
Volume 104.4 Å³ per formula unit, formation energy −453 kcal/mol

### Cu5H8Cl2O10
Space group P-1 (No. 2), 25 atoms in the conventional cell
Cell: a = 5.884 Å, b = 5.928 Å, c = 8.565 Å, α = 97.27 °, β = 104.10 °, γ = 115.49 °
Cu ×2 at 0.6485 0.0223 0.6613; neighbours 5 O at 1.80–2.44 Å, 1 Cl at 2.68 Å
Cu ×1 at 0.0000 0.0000 0.0000; neighbours 6 O at 1.97–2.28 Å
Cu ×1 at 0.0000 0.5000 0.0000; neighbours 4 O at 1.87 Å, 2 Cl at 2.68 Å
Cu ×1 at 0.5000 0.0000 0.0000; neighbours 4 O at 1.87 Å, 2 Cl at 2.66 Å
H ×2 at 0.1406 0.3213 0.7927; neighbours 1 O at 0.98 Å
H ×2 at 0.5075 0.6642 0.8052; neighbours 1 O at 0.98 Å
H ×2 at 0.9819 0.1894 0.4217; neighbours 1 O at 0.97 Å
H ×2 at 0.7686 0.5699 0.5744; neighbours 1 O at 0.97 Å
Cl ×2 at 0.4903 0.3246 0.8132; neighbours 3 Cu at 2.66–2.68 Å
O ×2 at 0.9827 0.2604 0.8275; neighbours 1 H at 0.98 Å, 3 Cu at 1.87–2.28 Å
O ×2 at 0.5987 0.8545 0.8376; neighbours 1 H at 0.98 Å, 3 Cu at 1.88–2.14 Å
O ×2 at 0.6744 0.1811 0.4954; neighbours 2 Cu at 1.80 Å
O ×2 at 0.8684 0.2220 0.0937; neighbours 3 Cu at 1.87–1.97 Å
O ×2 at 0.1651 0.2495 0.4255; neighbours 2 H at 0.97 Å, 1 Cu at 2.44 Å
Volume 252.3 Å³ per formula unit, formation energy −436 kcal/mol

### Dy5Ir3
Space group P6_3/mcm (No. 193), 16 atoms in the conventional cell
Cell: a = 8.235 Å, c = 6.128 Å
Dy ×4 at 0.6667 0.3333 0.0000; neighbours 6 Ir at 2.97 Å, 11 Dy at 3.06–4.75 Å
Dy ×6 at 0.7430 0.7430 0.7500; neighbours 5 Ir at 2.84–3.26 Å, 10 Dy at 3.46–3.72 Å
Ir ×6 at 0.3915 0.3915 0.7500; neighbours 9 Dy at 2.84–3.26 Å
Volume 179.9 Å³ per formula unit, formation energy −135 kcal/mol
Same arrangement of atoms: Tb5Ir3

### K6CoMo5O19
Space group P2_1/c (No. 14), 124 atoms in the conventional cell
Cell: a = 7.994 Å, b = 10.327 Å, c = 25.195 Å, β = 107.34 °
K ×4 at 0.8002 0.4980 0.9325; neighbours 8 O at 2.58–3.32 Å
K ×4 at 0.0094 0.9354 0.3033; neighbours 9 O at 2.58–3.44 Å
K ×4 at 0.7850 0.2432 0.8059; neighbours 7 O at 2.62–3.08 Å
K ×4 at 0.9049 0.8530 0.0464; neighbours 9 O at 2.58–3.26 Å
K ×4 at 0.2909 0.2423 0.3120; neighbours 9 O at 2.62–3.52 Å
K ×4 at 0.2938 0.0954 0.1616; neighbours 9 O at 2.73–3.21 Å
Co ×4 at 0.5279 0.2503 0.0598; neighbours 6 O at 2.02–2.14 Å
Mo ×4 at 0.0817 0.7404 0.4406; neighbours 6 O at 1.73–2.28 Å
Mo ×4 at 0.4766 0.0961 0.6893; neighbours 4 O at 1.75–1.80 Å
Mo ×4 at 0.6945 0.5702 0.0674; neighbours 4 O at 1.73–1.81 Å
Mo ×4 at 0.8313 0.4210 0.6759; neighbours 4 O at 1.74–1.83 Å
Mo ×4 at 0.4158 0.5909 0.5605; neighbours 4 O at 1.73–1.82 Å
O ×4 at 0.0652 0.1973 0.6199; neighbours 1 Mo at 1.75 Å, 3 K at 2.58–2.82 Å
O ×4 at 0.4753 0.3983 0.9050; neighbours 1 Mo at 1.73 Å, 2 K at 2.69–2.78 Å
O ×4 at 0.1110 0.1309 0.3864; neighbours 1 Mo at 1.76 Å, 5 K at 2.85–3.32 Å
O ×4 at 0.6844 0.0248 0.7189; neighbours 1 Mo at 1.77 Å, 4 K at 2.70–3.21 Å
O ×4 at 0.3014 0.6360 0.6068; neighbours 1 Mo at 1.75 Å, 4 K at 2.73–3.52 Å
O ×4 at 0.3877 0.0787 0.0489; neighbours 1 Mo at 1.78 Å, 1 Co at 2.07 Å, 2 K at 2.90–3.15 Å
O ×4 at 0.6549 0.6454 0.0011; neighbours 1 Mo at 1.78 Å, 1 Co at 2.08 Å, 2 K at 2.80–2.92 Å
O ×4 at 0.6529 0.0191 0.1941; neighbours 1 Mo at 1.74 Å, 3 K at 2.85–3.43 Å
O ×4 at 0.3628 0.1223 0.9107; neighbours 1 Mo at 1.73 Å, 2 K at 2.68–2.76 Å
O ×4 at 0.2388 0.6687 0.3897; neighbours 2 Mo at 1.83–2.17 Å, 1 Co at 2.10 Å
O ×4 at 0.5526 0.7149 0.7641; neighbours 1 Mo at 1.76 Å, 3 K at 2.62–2.76 Å
O ×4 at 0.0078 0.0906 0.0532; neighbours 1 Mo at 1.73 Å, 3 K at 2.58–2.99 Å
O ×4 at 0.5401 0.8215 0.3748; neighbours 1 Mo at 1.80 Å, 1 Co at 2.02 Å, 2 K at 2.85–2.96 Å
O ×4 at 0.9486 0.3169 0.7299; neighbours 1 Mo at 1.77 Å, 4 K at 2.73–3.11 Å
O ×4 at 0.9609 0.1691 0.5064; neighbours 1 Mo at 1.75 Å, 3 K at 2.58–2.72 Å
O ×4 at 0.6635 0.1817 0.0042; neighbours 2 Mo at 1.82–2.18 Å, 1 Co at 2.13 Å
O ×4 at 0.7200 0.1032 0.5631; neighbours 2 Mo at 1.81–2.28 Å, 1 Co at 2.14 Å, 1 K at 3.44 Å
O ×4 at 0.3098 0.9797 0.6782; neighbours 1 Mo at 1.75 Å, 3 K at 2.62–2.86 Å
O ×4 at 0.9731 0.9509 0.1741; neighbours 1 Mo at 1.75 Å, 5 K at 2.73–3.26 Å
Volume 496.4 Å³ per formula unit, formation energy −1522 kcal/mol

Relaxed crystal structures (±6 kJ/mol per atom)

### Dy3SnC
Space group Pm-3m (No. 221), 5 atoms in the conventional cell
Cell: a = 4.837 Å
Dy ×3 at 0.5000 0.0000 0.5000
Sn ×1 at 0.0000 0.0000 0.0000
C ×1 at 0.5000 0.5000 0.5000
Volume 113.1 Å³ per formula unit, formation energy -386 kJ/mol

---

### KNO3
Space group Pnma (No. 62), 20 atoms in the conventional cell
Cell: a = 7.021 Å, b = 5.698 Å, c = 6.986 Å
K ×4 at 0.3567 0.7500 0.5943
N ×4 at 0.6337 0.2500 0.8626
O ×4 at 0.7528 0.7500 0.4996
O ×8 at 0.0774 0.4398 0.7072
Volume 69.9 Å³ per formula unit, formation energy -501 kJ/mol

---

### Na5Y2SiGe2P5O24
Space group P1 (No. 1), 117 atoms in the conventional cell
Cell: a = 8.659 Å, b = 8.723 Å, c = 22.431 Å, α = 90.17 °, β = 92.21 °, γ = 119.64 °
Na: neighbours 6 to 8 O at 2.16–3.02 Å
Y: neighbours 6 to 7 O at 2.13–3.11 Å
Si: neighbours 4 O at 1.59–1.75 Å
Ge: neighbours 4 to 6 O at 1.72–1.99 Å
P: neighbours 4 O at 1.49–1.62 Å
O: neighbours 0 to 1 P at 1.49–1.62 Å, 0 to 1 Y at 2.13–3.11 Å, 0 to 3 Na at 2.16–3.02 Å, 0 to 1 Ge at 1.72–1.99 Å, 0 to 1 Si at 1.59–1.75 Å
Volume 490.4 Å³ per formula unit, formation energy -10140 kJ/mol

---

### Na2SnCAsO7
Space group Pm (No. 6), 24 atoms in the conventional cell
Cell: a = 5.496 Å, b = 6.866 Å, c = 9.105 Å, β = 92.17 °
Na ×2 at 0.7350 0.2636 0.2003
Na ×2 at 0.3269 0.2709 0.7991
Sn ×1 at 0.1524 0.0000 0.3681
Sn ×1 at 0.7832 0.5000 0.6199
As ×1 at 0.2813 0.5000 0.4008
As ×1 at 0.6643 0.0000 0.5917
C ×1 at 0.2314 0.0000 0.0934
C ×1 at 0.8458 0.5000 0.9176
O ×1 at 0.8707 0.5000 0.0543
O ×1 at 0.0126 0.0000 0.1478
O ×1 at 0.4054 0.0000 0.1993
O ×2 at 0.1082 0.7027 0.3592
O ×1 at 0.7969 0.0000 0.4254
O ×1 at 0.5234 0.5000 0.3006
O ×1 at 0.3545 0.0000 0.5530
O ×1 at 0.3569 0.5000 0.5816
O ×2 at 0.7209 0.1930 0.6940
O ×1 at 0.6332 0.5000 0.8490
O ×1 at 0.0309 0.5000 0.8325
O ×1 at 0.2739 0.0000 0.9618
Volume 171.7 Å³ per formula unit, formation energy -2037 kJ/mol

---

### Hf2GaSb3
Space group P-4m2 (No. 115), 6 atoms in the conventional cell
Cell: a = 3.883 Å, c = 8.608 Å
Hf ×2 at 0.5000 0.0000 0.7391
Ga ×1 at 0.5000 0.5000 0.0000
Sb ×2 at 0.5000 0.0000 0.3846
Sb ×1 at 0.0000 0.0000 0.0000
Volume 129.8 Å³ per formula unit, formation energy -352 kJ/mol

---

### USi2
Space group I4_1/amd (No. 141), 12 atoms in the conventional cell, origin choice 2
Cell: a = 3.902 Å, c = 14.202 Å
U ×4 at 0.0000 0.7500 0.1250
Si ×8 at 0.5000 0.2500 0.0431
Volume 54.1 Å³ per formula unit, formation energy -129 kJ/mol